Coordination of La by O alone, 8291 crystal sites (calculated)

{"neighbours": "8", "share": "27%"}
{"neighbours": "12", "share": "26%"}
{"neighbours": "9", "share": "19%"}
{"neighbours": "7", "share": "12%"}
{"neighbours": "10", "share": "7%"}
{"neighbours": "6", "share": "7%"}
{"neighbours": "other", "share": "2%"}

* * *

Coordination of La by S alone, 416 crystal sites

neighbours	share
8	71%
9	10%
6	9%
7	9%
other	1%

* * *

Coordination of La by Se alone, 188 crystal sites

neighbours	share
8	77%
9	9%
6	7%
7	5%
10	2%